Crystal structure (computed, machine-learned potential, ±0.03 eV/atom)

MnInF3
Space group R3m (No. 160), 15 atoms in the conventional cell
Cell: a = 6.012 Å, c = 7.268 Å
Mn ×3 at 0.0000 0.0000 0.5048
In ×3 at 0.0000 0.0000 0.9743
F ×9 at 0.1751 0.3501 0.3621
Volume 75.8 Å³ per formula unit, formation energy -2.452 eV/atom